Mixtures of solids and their lowest-energy products at 0 K (computed)

Gd2S3 + Zn: no products of lower energy found

La2Se3 + 2 Na -> 2 LaSe + Na2Se
Formation energies (kcal/mol): La2Se3 -266; Na 0; LaSe -102; Na2Se -88.
ΔE = 2×(-102) + 1×(-88) − 1×(-266) − 2×(0) = -26 ± 6 kcal/mol

SnF4 + Re: no products of lower energy found

TmN + La: no products of lower energy found

* * *

Gd2S3 + Ac2S3: no products of lower energy found

CoI2 + FeI2: no products of lower energy found

CeS2 + PdS2: no products of lower energy found

7 Lu2Te3 + 14 La = 14 LaTe + Lu11Te4 + 3 LuTe
Formation energies (eV): Lu2Te3 -7.8880; La 0.0000; LaTe -3.5559; Lu11Te4 -11.3345; LuTe -2.6808.
ΔE = 14×(-3.5559) + 1×(-11.3345) + 3×(-2.6808) − 7×(-7.8880) − 14×(0.0000) ≈ -13.94 ± 1.5 eV

* * *

Reactions of solids, 0 K

2 Gd2S3 + 3 HfCl4 = 4 GdCl3 + 3 HfS2   −2.99 ± 0.6 eV
3 CaBr2 + Sr3N2 = Ca3N2 + 3 SrBr2   −2.44 ± 0.5 eV
AlCl3 + GdN = AlN + GdCl3   −2.92 ± 0.2 eV
4 NdI3 + 3 HfCl4 = 4 NdCl3 + 3 HfI4   −2.64 ± 0.2 eV

* * *

Crystal structures of GdS2 (±0.5 kcal/mol)

1) P4/nmm, 59.2 Å³ per formula unit, energy above the lowest 5.3 kcal/mol; a = 3.866 Å, c = 7.930 Å; origin choice 2
   Gd (0.750, 0.750, 0.726): 9 S at 2.83–2.91 Å
   S (0.750, 0.250, 0.000): 4 Gd at 2.91 Å
   S (0.750, 0.750, 0.367): 5 Gd at 2.83–2.85 Å

2) P2_1/c, 60.4 Å³ per formula unit, energy above the lowest 0.0 kcal/mol; a = 7.888 Å, b = 3.915 Å, c = 7.823 Å, β = 90.1 °
   Gd (0.776, 0.286, 0.370): 9 S at 2.77–3.06 Å
   S (0.503, 0.838, 0.390): 1 S at 2.14 Å, 4 Gd at 2.78–3.06 Å
   S (0.132, 0.260, 0.375): 5 Gd at 2.77–3.01 Å

3) P1, 69.2 Å³ per formula unit, energy above the lowest 12.4 kcal/mol; a = 4.959 Å, b = 5.292 Å, c = 5.460 Å, α = 104.0 °, β = 92.1 °, γ = 94.4 °
   Gd (0.397, 0.269, 0.661): 8 S at 2.72–3.69 Å
   Gd (0.894, 0.921, 0.029): 8 S at 2.69–3.53 Å
   S (0.022, 0.784, 0.491): 1 S at 2.10 Å, 4 Gd at 2.85–3.69 Å
   S (0.608, 0.767, 0.563): 1 S at 2.10 Å, 4 Gd at 2.78–3.53 Å
   S (0.412, 0.123, 0.141): 4 Gd at 2.69–2.91 Å
   S (0.917, 0.386, 0.864): 4 Gd at 2.72–2.82 Å

* * *

Numbers of S neighbours of Gd, 102 sites with S alone

neighbours	share
8	50%
6	27%
7	12%
9	11%

* * *

Relaxed crystal structures (±1.2 kcal/mol per atom)

Gd2S3
Space group Pnma (No. 62), 20 atoms in the conventional cell
Cell: a = 10.670 Å, b = 3.893 Å, c = 10.419 Å
Gd ×4 at 0.9899 0.7500 0.3132; neighbours 7 S at 2.76–2.80 Å
Gd ×4 at 0.3072 0.7500 0.5049; neighbours 8 S at 2.84–3.29 Å
S ×4 at 0.7719 0.2500 0.8002; neighbours 5 Gd at 2.80–3.29 Å
S ×4 at 0.5463 0.7500 0.6261; neighbours 5 Gd at 2.78–2.85 Å
S ×4 at 0.6199 0.2500 0.0552; neighbours 5 Gd at 2.76–2.86 Å
Volume 108.2 Å³ per formula unit, formation energy -276 kcal/mol

---

LiCrVO4
Space group Imma (No. 74), 28 atoms in the conventional cell
Cell: a = 5.777 Å, b = 5.911 Å, c = 7.974 Å
Li ×4 at 0.2500 0.7500 0.7500; neighbours 6 O at 2.13–2.15 Å
V ×4 at 0.2500 0.7500 0.2500; neighbours 6 O at 1.87–1.99 Å
Cr ×4 at 0.5000 0.5000 0.0000; neighbours 6 O at 1.95–1.97 Å
O ×8 at 0.7744 0.2500 0.5162; neighbours 1 V at 1.87 Å, 2 Cr at 1.97 Å, 1 Li at 2.13 Å
O ×8 at 0.5000 0.0188 0.7557; neighbours 1 Cr at 1.95 Å, 2 V at 1.99 Å, 2 Li at 2.15 Å
Volume 68.1 Å³ per formula unit, formation energy -381 kcal/mol

---

KCN
Space group Cm (No. 8), 6 atoms in the conventional cell
Cell: a = 6.679 Å, b = 6.054 Å, c = 4.150 Å, β = 127.99 °
K ×2 at 0.0610 0.0000 0.9690; neighbours 4 N at 2.83–3.11 Å
C ×2 at 0.1486 0.5000 0.0611; neighbours 1 N at 1.17 Å
N ×2 at 0.9258 0.5000 0.8299; neighbours 1 C at 1.17 Å, 4 K at 2.83–3.11 Å
Volume 66.1 Å³ per formula unit, formation energy -28 kcal/mol

---

Ta2H4O7
Space group P1 (No. 1), 26 atoms in the conventional cell
Cell: a = 7.351 Å, b = 7.448 Å, c = 7.487 Å, α = 119.50 °, β = 119.38 °, γ = 90.03 °
Ta ×1 at 0.4959 0.7230 0.2227; neighbours 6 O at 1.89–2.15 Å
Ta ×1 at 0.9959 0.7231 0.2227; neighbours 6 O at 1.89–2.15 Å
Ta ×1 at 0.4824 0.2050 0.6953; neighbours 6 O at 1.85–2.08 Å
Ta ×1 at 0.5095 0.7323 0.7495; neighbours 6 O at 1.83–2.10 Å
H ×1 at 0.0811 0.5647 0.4952; neighbours 1 O at 0.98 Å
H ×1 at 0.0059 0.5099 0.7428; neighbours 1 O at 0.97 Å
H ×1 at 0.6834 0.5648 0.4951; neighbours 1 O at 0.98 Å
H ×1 at 0.3310 0.2950 0.9775; neighbours 1 O at 0.98 Å
H ×1 at 0.9159 0.2956 0.9785; neighbours 1 O at 0.98 Å
H ×1 at 0.1201 0.0348 0.9787; neighbours 1 O at 0.96 Å
H ×1 at 0.8725 0.3024 0.4775; neighbours 1 O at 0.96 Å
H ×1 at 0.2476 0.2579 0.2292; neighbours 1 O at 0.97 Å
O ×1 at 0.1916 0.6413 0.1140; neighbours 2 Ta at 1.94 Å
O ×1 at 0.5465 0.0093 0.8234; neighbours 2 Ta at 1.83–2.05 Å
O ×1 at 0.5558 0.0150 0.4679; neighbours 2 Ta at 1.89–1.93 Å
O ×1 at 0.1741 0.6342 0.4728; neighbours 1 H at 0.98 Å, 2 Ta at 2.10–2.12 Å
O ×1 at 0.1815 0.0150 0.4680; neighbours 2 Ta at 1.89–1.93 Å
O ×1 at 0.5681 0.6343 0.4728; neighbours 1 H at 0.98 Å, 2 Ta at 2.10–2.11 Å
O ×1 at 0.7932 0.7397 0.3171; neighbours 2 Ta at 1.92 Å
O ×1 at 0.4401 0.4034 0.6107; neighbours 2 Ta at 1.85–2.08 Å
O ×1 at 0.4191 0.3812 0.9651; neighbours 1 H at 0.98 Å, 2 Ta at 2.08–2.15 Å
O ×1 at 0.8088 0.7655 0.9696; neighbours 2 Ta at 1.90 Å
O ×1 at 0.8152 0.3815 0.9653; neighbours 1 H at 0.98 Å, 2 Ta at 2.08–2.15 Å
O ×1 at 0.4303 0.7651 0.9695; neighbours 2 Ta at 1.90 Å
O ×1 at 0.9187 0.4590 0.5686; neighbours 2 H at 0.96 Å
O ×1 at 0.1580 0.1889 0.0506; neighbours 2 H at 0.96 Å
Volume 147.3 Å³ per formula unit, formation energy -646 kcal/mol

---

Cs2TiO3
Space group Cmcm (No. 63), 24 atoms in the conventional cell
Cell: a = 10.997 Å, b = 7.591 Å, c = 5.532 Å
Cs ×8 at 0.6627 0.8459 0.7500; neighbours 8 O at 3.01–3.89 Å
Ti ×4 at 0.5000 0.5765 0.2500; neighbours 5 O at 1.77–1.96 Å
O ×8 at 0.8854 0.0000 0.0000; neighbours 2 Ti at 1.96 Å, 4 Cs at 3.01–3.05 Å
O ×4 at 0.5000 0.1909 0.7500; neighbours 1 Ti at 1.77 Å, 8 Cs at 3.17–3.89 Å
Volume 115.4 Å³ per formula unit, formation energy -364 kcal/mol

---

InGe3
Space group Fm-3m (No. 225), 16 atoms in the conventional cell
Cell: a = 6.857 Å
In ×4 at 0.5000 0.0000 0.5000; neighbours 8 Ge at 2.97 Å
Ge ×8 at 0.2500 0.7500 0.7500; neighbours 4 In at 2.97 Å
Ge ×4 at 0.0000 0.0000 0.5000
Volume 80.6 Å³ per formula unit, formation energy 34 kcal/mol